## Relaxed crystal structures (computed, ±0.03 eV/atom)

### CaTi4P6O24
Space group R-3 (No. 148), 105 atoms in the conventional cell
Cell: a = 8.329 Å, c = 21.968 Å
Ca ×3 at 0.0000 0.0000 0.0000; neighbours 6 O at 2.42 Å
Ti ×6 at 0.6667 0.3333 0.6911; neighbours 6 O at 1.90–1.96 Å
Ti ×6 at 0.3333 0.6667 0.8149; neighbours 6 O at 1.86–2.01 Å
P ×18 at 0.3278 0.9489 0.9189; neighbours 4 O at 1.52 Å
O ×18 at 0.5955 0.4800 0.9294; neighbours 1 P at 1.52 Å, 1 Ti at 1.90 Å
O ×18 at 0.1483 0.6537 0.7532; neighbours 1 P at 1.53 Å, 1 Ti at 2.01 Å, 1 Ca at 2.42 Å
O ×18 at 0.1905 0.1891 0.8075; neighbours 1 P at 1.53 Å, 1 Ti at 1.86 Å
O ×18 at 0.5481 0.7372 0.9712; neighbours 1 P at 1.52 Å, 1 Ti at 1.96 Å
Volume 439.9 Å³ per formula unit, formation energy -2.903 eV/atom

### HoS
Space group Fm-3m (No. 225), 8 atoms in the conventional cell
Cell: a = 5.441 Å
Ho ×4 at 0.5000 0.5000 0.0000; neighbours 6 S at 2.72 Å
S ×4 at 0.5000 0.5000 0.5000; neighbours 6 Ho at 2.72 Å
Volume 40.3 Å³ per formula unit, formation energy -2.272 eV/atom

### Li4Co7Fe3O20
Space group P2/m (No. 10), 34 atoms in the conventional cell
Cell: a = 5.784 Å, b = 2.821 Å, c = 19.879 Å, β = 97.11 °
Li ×1 at 0.5000 0.5000 0.0000; neighbours 6 O at 2.03–2.16 Å
Li ×2 at 0.8928 0.0000 0.2978; neighbours 6 O at 1.99–2.14 Å
Li ×1 at 0.5000 0.0000 0.5000; neighbours 6 O at 2.07–2.17 Å
Fe ×2 at 0.3926 0.0000 0.2956; neighbours 6 O at 1.84–1.91 Å
Fe ×1 at 0.0000 0.0000 0.5000; neighbours 6 O at 1.99–2.03 Å
Co ×2 at 0.1868 0.0000 0.8982; neighbours 6 O at 1.86–1.90 Å
Co ×1 at 0.0000 0.5000 0.0000; neighbours 6 O at 1.87–1.90 Å
Co ×2 at 0.5866 0.5000 0.1955; neighbours 6 O at 1.86–1.90 Å
Co ×2 at 0.2003 0.5000 0.3960; neighbours 6 O at 1.88–1.90 Å
O ×2 at 0.9830 0.5000 0.9055; neighbours 3 Co at 1.86 Å
O ×2 at 0.2159 0.0000 0.9933; neighbours 3 Co at 1.88–1.90 Å, 2 Li at 2.16 Å
O ×2 at 0.5937 0.5000 0.1021; neighbours 3 Co at 1.86–1.90 Å, 1 Li at 2.03 Å
O ×2 at 0.3752 0.0000 0.2028; neighbours 1 Fe at 1.84 Å, 2 Co at 1.88 Å
O ×2 at 0.8027 0.0000 0.1955; neighbours 3 Co at 1.87 Å, 1 Li at 2.04 Å
O ×2 at 0.6125 0.5000 0.2917; neighbours 1 Co at 1.90 Å, 2 Fe at 1.91 Å, 2 Li at 2.14 Å
O ×2 at 0.1728 0.5000 0.3000; neighbours 1 Co at 1.90 Å, 2 Fe at 1.91 Å, 2 Li at 2.14 Å
O ×2 at 0.4152 0.0000 0.3903; neighbours 1 Fe at 1.87 Å, 2 Co at 1.89 Å, 1 Li at 2.17 Å
O ×2 at 0.9872 0.0000 0.3977; neighbours 2 Co at 1.88 Å, 1 Li at 1.99 Å, 1 Fe at 2.03 Å
O ×2 at 0.2367 0.5000 0.4911; neighbours 1 Co at 1.88 Å, 2 Fe at 1.99 Å, 2 Li at 2.07 Å
Volume 321.9 Å³ per formula unit, formation energy -1.392 eV/atom